Crystal structures (computed, ±6 kJ/mol per atom)

LiMnPO4
Space group P-1 (No. 2), 28 atoms in the conventional cell
Cell: a = 5.915 Å, b = 6.529 Å, c = 9.477 Å, α = 72.58 °, β = 81.89 °, γ = 79.40 °
Li ×2 at 0.6035 0.7967 0.7149
Li ×2 at 0.4399 0.6814 0.3171
Mn ×2 at 0.0155 0.0701 0.7162
Mn ×2 at 0.7933 0.6444 0.0682
P ×2 at 0.1687 0.7090 0.6121
P ×2 at 0.2915 0.8183 0.9852
O ×2 at 0.5361 0.7386 0.9270
O ×2 at 0.3150 0.8702 0.6305
O ×2 at 0.9220 0.7830 0.6719
O ×2 at 0.7863 0.9492 0.1119
O ×2 at 0.1267 0.6713 0.9678
O ×2 at 0.1795 0.7138 0.4482
O ×2 at 0.2825 0.8156 0.1479
O ×2 at 0.7349 0.5244 0.3000
Volume 85.4 Å³ per formula unit, formation energy -1701 kJ/mol

Mn2Mo3O8
Space group P6_3mc (No. 186), 26 atoms in the conventional cell
Cell: a = 5.778 Å, c = 10.243 Å
Mn ×2 at 0.6667 0.3333 0.4511
Mn ×2 at 0.6667 0.3333 0.0121
Mo ×6 at 0.8543 0.7087 0.7492
O ×2 at 0.0000 0.0000 0.8869
O ×2 at 0.6667 0.3333 0.6484
O ×6 at 0.5126 0.0252 0.8593
O ×6 at 0.8355 0.6710 0.1354
Volume 148.1 Å³ per formula unit, formation energy -2630 kJ/mol

Nb3AlC2
Space group P6_3/mmc (No. 194), 12 atoms in the conventional cell
Cell: a = 3.111 Å, c = 19.059 Å
Nb ×4 at 0.6667 0.3333 0.3666
Nb ×2 at 0.0000 0.0000 0.5000
Al ×2 at 0.0000 0.0000 0.7500
C ×4 at 0.3333 0.6667 0.4310
Volume 79.9 Å³ per formula unit, formation energy -378 kJ/mol

Ba2MgCu3TmO7
Space group Pmm2 (No. 25), 14 atoms in the conventional cell
Cell: a = 3.670 Å, b = 3.898 Å, c = 14.366 Å
Ba ×1 at 0.0000 0.0000 0.0851
Ba ×1 at 0.0000 0.0000 0.7817
Tm ×1 at 0.0000 0.0000 0.5260
Mg ×1 at 0.0000 0.5000 0.2744
Cu ×1 at 0.5000 0.5000 0.6434
Cu ×1 at 0.5000 0.5000 0.4206
Cu ×1 at 0.5000 0.5000 0.9369
O ×1 at 0.0000 0.5000 0.4064
O ×1 at 0.5000 0.5000 0.7994
O ×1 at 0.0000 0.5000 0.6023
O ×1 at 0.5000 0.0000 0.4351
O ×1 at 0.5000 0.0000 0.6307
O ×1 at 0.5000 0.5000 0.2075
O ×1 at 0.5000 0.0000 0.9727
Volume 205.5 Å³ per formula unit, formation energy -2735 kJ/mol

Dy3Hg
Space group Pm-3m (No. 221), 4 atoms in the conventional cell
Cell: a = 4.722 Å
Dy ×3 at 0.5000 0.0000 0.5000
Hg ×1 at 0.0000 0.0000 0.0000
Volume 105.3 Å³ per formula unit, formation energy -102 kJ/mol

Na8MgMo2N4O4
Space group P1 (No. 1), 19 atoms in the conventional cell
Cell: a = 5.657 Å, b = 6.169 Å, c = 9.227 Å, α = 86.14 °, β = 74.86 °, γ = 69.90 °
Na ×1 at 0.7409 0.3758 0.9645
Na ×1 at 0.4407 0.8768 0.9412
Na ×1 at 0.5332 0.2035 0.4198
Na ×1 at 0.5280 0.7204 0.6046
Na ×1 at 0.9710 0.1989 0.5504
Na ×1 at 0.0645 0.6649 0.4165
Na ×1 at 0.1789 0.1869 0.2184
Na ×1 at 0.9633 0.7926 0.7886
Mg ×1 at 0.1446 0.5593 0.0455
Mo ×1 at 0.3509 0.3013 0.7579
Mo ×1 at 0.5856 0.6745 0.2608
N ×1 at 0.3550 0.9118 0.3831
N ×1 at 0.1589 0.4302 0.6292
N ×1 at 0.7925 0.4670 0.3602
N ×1 at 0.6374 0.0534 0.6795
O ×1 at 0.3742 0.5849 0.8466
O ×1 at 0.7785 0.7245 0.0472
O ×1 at 0.3748 0.5339 0.1764
O ×1 at 0.1814 0.2498 0.9741
Volume 291.8 Å³ per formula unit, formation energy -1908 kJ/mol

Na2Ni5O10
Space group P1 (No. 1), 17 atoms in the conventional cell
Cell: a = 4.930 Å, b = 6.422 Å, c = 6.987 Å, α = 113.59 °, β = 96.44 °, γ = 104.81 °
Na ×1 at 0.6205 0.2396 0.7376
Na ×1 at 0.3768 0.7677 0.2671
Ni ×1 at 0.6010 0.7022 0.6989
Ni ×1 at 0.9996 0.4999 0.4992
Ni ×1 at 0.3993 0.2984 0.3014
Ni ×1 at 0.7992 0.0955 0.1011
Ni ×1 at 0.2009 0.9020 0.8971
O ×1 at 0.6661 0.6063 0.4236
O ×1 at 0.3325 0.3920 0.5739
O ×1 at 0.6966 0.1886 0.3700
O ×1 at 0.0913 0.3997 0.2332
O ×1 at 0.3030 0.8080 0.6297
O ×1 at 0.9083 0.6013 0.7636
O ×1 at 0.1083 0.9936 0.1674
O ×1 at 0.4963 0.2011 0.0336
O ×1 at 0.8678 0.0140 0.8299
O ×1 at 0.5323 0.7900 0.9727
Volume 190.1 Å³ per formula unit, formation energy -1895 kJ/mol

Pa3Mo
Space group Cmcm (No. 63), 16 atoms in the conventional cell
Cell: a = 6.052 Å, b = 11.223 Å, c = 5.300 Å
Pa ×8 at 0.7612 0.0642 0.2500
Pa ×4 at 0.5000 0.2865 0.2500
Mo ×4 at 0.5000 0.1598 0.7500
Volume 90.0 Å³ per formula unit, formation energy 69 kJ/mol